Mg2BiPO6 polymorphs (computed, machine-learned potential, ±7 meV/atom)

A) Pnma, 121.2 Å³ per formula unit, relative energy 0 meV/atom
   Mg: 5 O at 1.95–2.06 Å
   Mg: 5 O at 1.95–2.06 Å
   Bi: 4 O at 2.18–2.21 Å
   P: 4 O at 1.52–1.55 Å
   O: 2 Mg at 2.03 Å, 2 Bi at 2.18–2.21 Å
   O: 1 P at 1.55 Å, 2 Mg at 2.06 Å
   O: 1 P at 1.52 Å, 1 Mg at 1.95 Å
   O: 1 P at 1.52 Å, 1 Mg at 1.95 Å
B) Cmcm, 121.3 Å³ per formula unit, relative energy 0 meV/atom
   Mg: 5 O at 1.94–2.06 Å
   Bi: 4 O at 2.19 Å
   P: 4 O at 1.52–1.55 Å
   O: 2 Mg at 2.04 Å, 2 Bi at 2.19 Å
   O: 1 P at 1.55 Å, 2 Mg at 2.06 Å
   O: 1 P at 1.52 Å, 1 Mg at 1.94 Å

Mg2ClO3 polymorphs (±4 kJ/mol)

A) Pnma, 98.4 Å³ per formula unit, relative energy 83.3 kJ/mol; a = 7.404 Å, b = 6.441 Å, c = 8.256 Å
   Mg (0.500, 0.500, 0.000): 4 O at 2.04–2.07 Å, 2 Cl at 2.51 Å
   Mg (0.263, 0.250, 0.755): 5 O at 2.00–2.08 Å, 1 Cl at 2.63 Å
   Cl (0.250, 0.750, 0.937): 3 Mg at 2.51–2.63 Å
   O (0.330, 0.250, 0.000): 3 Mg at 2.04–2.08 Å
   O (0.016, 0.371, 0.729): 1 O at 1.56 Å, 3 Mg at 2.00–2.07 Å

B) P-1, 100.3 Å³ per formula unit, relative energy 0.0 kJ/mol; a = 3.907 Å, b = 7.239 Å, c = 7.466 Å, α = 107.6 °, β = 90.0 °, γ = 94.2 °
   Mg (0.236, 0.399, 0.099): 6 O at 1.98–2.14 Å
   Mg (0.739, 0.413, 0.372): 5 O at 1.95–2.16 Å, 1 Cl at 2.74 Å
   Cl (0.601, 0.893, 0.544): 1 Cl at 2.06 Å, 1 Mg at 2.74 Å
   O (0.723, 0.301, 0.068): 1 O at 1.55 Å, 3 Mg at 2.06–2.16 Å
   O (0.236, 0.405, 0.366): 4 Mg at 1.95–2.00 Å
   O (0.754, 0.527, 0.143): 1 O at 1.55 Å, 4 Mg at 2.04–2.14 Å

C) P-1, 102.8 Å³ per formula unit, relative energy 14.8 kJ/mol; a = 5.585 Å, b = 5.651 Å, c = 7.140 Å, α = 68.9 °, β = 78.4 °, γ = 88.6 °
   Mg (0.751, 0.011, 0.475): 6 O at 1.96–2.28 Å
   Mg (0.270, 0.527, 0.459): 6 O at 1.96–2.55 Å, 1 Cl at 2.98 Å
   Cl (0.556, 0.336, 0.991): 1 Cl at 1.98 Å, 1 Mg at 2.98 Å
   O (0.050, 0.842, 0.372): 1 O at 1.55 Å, 4 Mg at 2.04–2.55 Å
   O (0.983, 0.676, 0.604): 1 O at 1.55 Å, 4 Mg at 2.05–2.28 Å
   O (0.508, 0.752, 0.496): 4 Mg at 1.96–1.98 Å

Mg2Co3O8 polymorphs (±8 kJ/mol)

a) P-1, 125.2 Å³ per formula unit, relative energy 10.0 kJ/mol; a = 4.752 Å, b = 5.597 Å, c = 5.732 Å, α = 60.8 °, β = 72.7 °, γ = 89.8 °
   Mg (0.345, 0.275, 0.452): 6 O at 2.04–2.17 Å
   Co (0.500, 0.000, 0.000): 6 O at 1.85–1.89 Å
   Co (0.002, 0.741, 0.002): 6 O at 1.78–1.91 Å
   O (0.928, 0.599, 0.793): 2 Co at 1.78–1.83 Å, 1 Mg at 2.06 Å
   O (0.914, 0.104, 0.789): 3 Co at 1.89–1.91 Å, 1 Mg at 2.17 Å
   O (0.599, 0.114, 0.224): 2 Co at 1.86 Å, 2 Mg at 2.04–2.15 Å
   O (0.597, 0.662, 0.222): 2 Co at 1.85–1.87 Å, 2 Mg at 2.04–2.15 Å
b) P6_3mc, 127.2 Å³ per formula unit, relative energy 0.0 kJ/mol; a = 5.652 Å, c = 9.193 Å
   Mg (0.333, 0.667, 0.520): 6 O at 2.06 Å
   Mg (0.333, 0.667, 0.925): 4 O at 1.91–1.96 Å
   Co (0.836, 0.164, 0.745): 6 O at 1.82–1.93 Å
   O (0.158, 0.317, 0.647): 2 Co at 1.82 Å, 1 Mg at 2.07 Å
   O (0.482, 0.963, 0.361): 2 Co at 1.89 Å, 2 Mg at 1.91–2.06 Å
   O (0.000, 0.000, 0.852): 3 Co at 1.89 Å
   O (0.667, 0.333, 0.638): 3 Co at 1.93 Å, 1 Mg at 1.96 Å

Mg2Cr3O8 polymorphs (±2 kcal/mol)

a) P6_3mc, 133.5 Å³ per formula unit, relative energy 0.0 kcal/mol
   Mg: 6 O at 2.07–2.08 Å
   Mg: 4 O at 1.93–1.95 Å
   Cr: 6 O at 1.85–1.99 Å
   O: 2 Cr at 1.85 Å, 1 Mg at 2.08 Å
   O: 2 Mg at 1.93–2.07 Å, 2 Cr at 1.95 Å
   O: 3 Cr at 1.92 Å
   O: 1 Mg at 1.95 Å, 3 Cr at 1.99 Å

b) P-1, 132.4 Å³ per formula unit, relative energy 4.2 kcal/mol
   Mg: 5 O at 1.99–2.12 Å
   Cr: 6 O at 1.83–1.96 Å
   Cr: 6 O at 1.76–2.06 Å
   O: 2 Cr at 1.76–1.97 Å, 1 Mg at 2.06 Å
   O: 3 Cr at 1.94–2.06 Å, 1 Mg at 2.04 Å
   O: 2 Cr at 1.83–1.87 Å, 1 Mg at 1.99 Å
   O: 2 Cr at 1.89–1.96 Å, 2 Mg at 2.06–2.12 Å

Mg2Cu polymorphs (±7 meV/atom)

A) I4/mcm, 53.8 Å³ per formula unit, energy above the lowest 7 meV/atom
   Mg: 4 Cu at 2.72 Å, 11 Mg at 3.00–3.40 Å
   Cu: 2 Cu at 2.62 Å, 8 Mg at 2.72 Å
B) Fddd, 53.7 Å³ per formula unit, energy above the lowest 0 meV/atom
   Mg: 4 Cu at 2.70–2.73 Å, 11 Mg at 3.00–3.38 Å
   Mg: 4 Cu at 2.71–2.75 Å, 11 Mg at 2.98–3.38 Å
   Cu: 2 Cu at 2.61 Å, 8 Mg at 2.70–2.75 Å

Mg2Cu2CO11 polymorphs (±2 kcal/mol)

1) C2/c, 181.0 Å³ per formula unit, relative energy 46.2 kcal/mol
   Mg: 6 O at 1.97–2.14 Å
   Cu: 5 O at 1.83–2.38 Å
   C: 3 O at 1.25–1.30 Å
   O: 0 to 1 C at 1.25–1.30 Å, 0 to 2 Mg at 1.97–2.14 Å, 0 to 1 O at 1.37–1.50 Å, 0 to 2 Cu at 1.83–2.38 Å
2) C2/c, 194.8 Å³ per formula unit, relative energy 0.0 kcal/mol
   Mg: 6 O at 1.91–2.21 Å
   Cu: 5 O at 1.91–2.07 Å
   C: 3 O at 1.27–1.30 Å
   O: 0 to 1 C at 1.27–1.30 Å, 0 to 2 Mg at 1.91–2.21 Å, 0 to 2 Cu at 1.91–2.07 Å, 0 to 1 O at 1.31–1.53 Å